# Crystal structures (computed, machine-learned potential, ±0.7 kcal/mol per atom)

### HgNO4
Space group P2_1/c (No. 14), 24 atoms in the conventional cell
Cell: a = 6.424 Å, b = 7.027 Å, c = 8.187 Å, β = 121.77 °
Hg ×4 at 0.4544 0.5816 0.7297
N ×4 at 0.0499 0.8346 0.3981
O ×4 at 0.2749 0.8462 0.4526
O ×4 at 0.9891 0.6972 0.4638
O ×4 at 0.9025 0.9541 0.2900
O ×4 at 0.3942 0.3212 0.5967
Volume 78.5 Å³ per formula unit, formation energy -8 kcal/mol

---

### HgNO4
Space group P2_1/c (No. 14), 24 atoms in the conventional cell
Cell: a = 5.360 Å, b = 7.413 Å, c = 8.352 Å, β = 99.73 °
Hg ×4 at 0.2881 0.6496 0.6834
N ×4 at 0.6754 0.6433 0.9628
O ×4 at 0.9044 0.4377 0.5247
O ×4 at 0.7618 0.5402 0.8725
O ×4 at 0.7530 0.6638 0.1078
O ×4 at 0.4754 0.7436 0.9021
Volume 81.8 Å³ per formula unit, formation energy -25 kcal/mol